Relaxed crystal structures (computed, ±0.7 kcal/mol per atom)

Cs2MnSi5O12
Space group Pbca (No. 61), 160 atoms in the conventional cell
Cell: a = 13.555 Å, b = 13.758 Å, c = 13.741 Å
Cs ×8 at 0.1271 0.1349 0.8471
Cs ×8 at 0.3769 0.3884 0.6122
Mn ×8 at 0.3775 0.8364 0.0598
Si ×8 at 0.1245 0.6711 0.3993
Si ×8 at 0.5910 0.1170 0.3682
Si ×8 at 0.6492 0.5966 0.8935
Si ×8 at 0.9059 0.3715 0.1827
Si ×8 at 0.8278 0.9188 0.6578
O ×8 at 0.4749 0.3597 0.8423
O ×8 at 0.0902 0.4946 0.5927
O ×8 at 0.3878 0.1653 0.5158
O ×8 at 0.7357 0.4160 0.3868
O ×8 at 0.6516 0.7177 0.6274
O ×8 at 0.3477 0.6219 0.2331
O ×8 at 0.9847 0.8870 0.3515
O ×8 at 0.6660 0.9632 0.1597
O ×8 at 0.8983 0.6315 0.0823
O ×8 at 0.2098 0.9008 0.8615
O ×8 at 0.1373 0.1901 0.0564
O ×8 at 0.8990 0.1522 0.7993
Volume 320.3 Å³ per formula unit, formation energy -1377 kcal/mol

---

Cs3Mn3V4O16
Space group P-1 (No. 2), 26 atoms in the conventional cell
Cell: a = 5.163 Å, b = 7.474 Å, c = 11.350 Å, α = 77.87 °, β = 89.78 °, γ = 82.63 °
Cs ×2 at 0.1187 0.2617 0.4852
Cs ×1 at 0.0000 0.0000 0.0000
Mn ×2 at 0.9889 0.5597 0.8674
Mn ×1 at 0.5000 0.5000 0.0000
V ×2 at 0.5262 0.6712 0.2393
V ×2 at 0.4695 0.8672 0.7656
O ×2 at 0.3370 0.6029 0.1321
O ×2 at 0.2118 0.2336 0.2361
O ×2 at 0.6174 0.3591 0.6318
O ×2 at 0.6984 0.2725 0.1299
O ×2 at 0.1695 0.4567 0.7408
O ×2 at 0.6566 0.1064 0.3698
O ×2 at 0.5520 0.9133 0.1886
O ×2 at 0.8058 0.6142 0.0082
Volume 424.6 Å³ per formula unit, formation energy -1408 kcal/mol